# Crystal structures (calculated, ±0.03 eV/atom)

### BaCo4YO7
Space group Cc (No. 9), 52 atoms in the conventional cell
Cell: a = 6.280 Å, b = 10.998 Å, c = 10.192 Å, β = 90.00 °
Ba ×4 at 0.0045 0.3372 0.5042
Y ×4 at 0.9999 0.3321 0.8754
Co ×4 at 0.4913 0.4969 0.9470
Co ×4 at 0.7547 0.4068 0.1948
Co ×4 at 0.7461 0.0823 0.6925
Co ×4 at 0.0155 0.1685 0.1938
O ×4 at 0.4955 0.9999 0.2542
O ×4 at 0.7836 0.2506 0.2812
O ×4 at 0.2264 0.4416 0.0028
O ×4 at 0.4867 0.3410 0.5010
O ×4 at 0.0053 0.0003 0.7613
O ×4 at 0.2880 0.2458 0.2238
O ×4 at 0.7074 0.3926 0.0016
Volume 176.0 Å³ per formula unit, formation energy −2.038 eV/atom

### Ba2CoYO5
Space group P2_1/c (No. 14), 36 atoms in the conventional cell
Cell: a = 7.832 Å, b = 6.069 Å, c = 14.417 Å, β = 121.02 °
Ba ×4 at 0.6313 0.7625 0.6448
Ba ×4 at 0.1072 0.7576 0.6146
Y ×4 at 0.1383 0.7465 0.3712
Co ×4 at 0.6539 0.7392 0.4091
O ×4 at 0.8431 0.7594 0.3700
O ×4 at 0.3844 0.7358 0.8241
O ×4 at 0.9730 0.5486 0.7267
O ×4 at 0.7386 0.5348 0.0148
O ×4 at 0.7096 0.0369 0.9783
Volume 146.8 Å³ per formula unit, formation energy −2.813 eV/atom

### BaZn3CoYO7
Space group Cc (No. 9), 52 atoms in the conventional cell
Cell: a = 6.307 Å, b = 11.003 Å, c = 10.180 Å, β = 90.23 °
Ba ×4 at 0.4939 0.1618 0.0008
Y ×4 at 0.4997 0.1696 0.6362
Zn ×4 at 0.9901 0.1715 0.8142
Zn ×4 at 0.7545 0.4186 0.8185
Zn ×4 at 0.2434 0.4128 0.8151
Co ×4 at 0.5083 0.4984 0.0639
O ×4 at 0.5003 0.0096 0.7671
O ×4 at 0.2197 0.2566 0.7293
O ×4 at 0.7177 0.2480 0.7850
O ×4 at 0.0250 0.1586 0.0077
O ×4 at 0.7680 0.4384 0.0114
O ×4 at 0.2842 0.4017 0.0097
O ×4 at 0.4954 0.4986 0.2501
Volume 176.6 Å³ per formula unit, formation energy −2.316 eV/atom